Relaxed crystal structures (computed, from a machine-learned potential, ±1.2 kcal/mol per atom)

RbLiCu2H3S2O10
Space group P1 (No. 1), 19 atoms in the conventional cell
Cell: a = 5.946 Å, b = 6.308 Å, c = 7.771 Å, α = 68.55 °, β = 67.56 °, γ = 62.06 °
Rb ×1 at 0.5356 0.4272 0.5006; neighbours 11 O at 2.83–3.72 Å
Li ×1 at 0.8669 0.2919 0.9638; neighbours 4 O at 1.87–2.05 Å
Cu ×1 at 0.3485 0.7108 0.9921; neighbours 4 O at 1.91–2.42 Å, 1 Cu at 2.37 Å
Cu ×1 at 0.9502 0.7089 0.9923; neighbours 4 O at 1.91–2.42 Å, 1 Cu at 2.37 Å
H ×1 at 0.2781 0.2360 0.2080; neighbours 1 O at 0.97 Å
H ×1 at 0.7610 0.7027 0.7757; neighbours 1 O at 0.97 Å
H ×1 at 0.3937 0.1975 0.0007; neighbours 1 O at 0.96 Å
S ×1 at 0.9113 0.8640 0.3147; neighbours 4 O at 1.44–1.50 Å
S ×1 at 0.1194 0.0707 0.6920; neighbours 4 O at 1.44–1.55 Å
O ×1 at 0.7987 0.7445 0.2508; neighbours 1 S at 1.50 Å, 1 Cu at 1.91 Å, 1 Rb at 2.83 Å
O ×1 at 0.2066 0.7454 0.2508; neighbours 1 S at 1.50 Å, 1 Cu at 1.91 Å, 1 Rb at 2.83 Å
O ×1 at 0.2300 0.1566 0.7818; neighbours 1 S at 1.47 Å, 1 Li at 2.05 Å, 1 Rb at 2.85 Å
O ×1 at 0.8331 0.1559 0.7786; neighbours 1 S at 1.47 Å, 1 Li at 2.03 Å, 1 Rb at 2.85 Å
O ×1 at 0.3036 0.3220 0.0742; neighbours 2 H at 0.96 Å, 2 Cu at 2.42 Å
O ×1 at 0.7238 0.6386 0.9136; neighbours 1 H at 0.97 Å, 1 Li at 1.88 Å, 2 Cu at 1.94 Å
O ×1 at 0.8271 0.1267 0.2213; neighbours 1 S at 1.46 Å, 1 Li at 1.87 Å, 1 Rb at 2.89 Å
O ×1 at 0.2270 0.7851 0.7613; neighbours 1 S at 1.55 Å, 2 Cu at 2.00 Å, 1 Rb at 3.03 Å
O ×1 at 0.8292 0.8230 0.5202; neighbours 1 S at 1.44 Å, 3 Rb at 3.34–3.72 Å
O ×1 at 0.1916 0.1364 0.4868; neighbours 1 S at 1.44 Å, 2 Rb at 3.37–3.42 Å
Volume 231.7 Å³ per formula unit, formation energy -645 kcal/mol

MgNdSe3
Space group P-1 (No. 2), 10 atoms in the conventional cell
Cell: a = 5.871 Å, b = 7.220 Å, c = 7.312 Å, α = 62.01 °, β = 82.81 °, γ = 66.02 °
Nd ×2 at 0.7822 0.1535 0.1936; neighbours 7 Se at 2.92–3.27 Å
Mg ×2 at 0.3374 0.3316 0.4988; neighbours 6 Se at 2.68–2.73 Å
Se ×2 at 0.5387 0.6021 0.2006; neighbours 2 Mg at 2.68 Å, 2 Nd at 2.98 Å
Se ×2 at 0.9844 0.6945 0.2041; neighbours 2 Mg at 2.68 Å, 2 Nd at 2.96–3.00 Å
Se ×2 at 0.2654 0.0780 0.3455; neighbours 2 Mg at 2.72–2.73 Å, 3 Nd at 2.92–3.27 Å
Volume 124.6 Å³ per formula unit, formation energy -172 kcal/mol

Relaxed crystal structures (±0.05 eV per atom)

NaNbSi2GeSO12
Space group P1 (No. 1), 36 atoms in the conventional cell
Cell: a = 8.431 Å, b = 8.519 Å, c = 8.614 Å, α = 62.44 °, β = 64.46 °, γ = 60.58 °
Na ×1 at 0.4884 0.4867 0.5024; neighbours 6 O at 2.31–2.61 Å
Na ×1 at 0.9649 0.0879 0.0032; neighbours 6 O at 2.28–2.85 Å
Nb ×1 at 0.6513 0.6316 0.0676; neighbours 6 O at 1.91–2.01 Å
Nb ×1 at 0.1489 0.1371 0.5759; neighbours 6 O at 1.89–2.02 Å
Si ×1 at 0.2421 0.9529 0.2431; neighbours 4 O at 1.60–1.62 Å
Si ×1 at 0.5325 0.2405 0.2414; neighbours 4 O at 1.60–1.63 Å
Si ×1 at 0.0475 0.4744 0.7532; neighbours 4 O at 1.59–1.65 Å
Si ×1 at 0.7639 0.0310 0.7389; neighbours 4 O at 1.59–1.64 Å
Ge ×1 at 0.3739 0.2828 0.9289; neighbours 4 O at 1.73–1.76 Å
Ge ×1 at 0.8678 0.8729 0.4274; neighbours 6 O at 1.76–2.04 Å
S ×1 at 0.9421 0.5431 0.2880; neighbours 4 O at 1.42–1.49 Å
S ×1 at 0.4925 0.7481 0.7239; neighbours 4 O at 1.43–1.49 Å
O ×1 at 0.2506 0.1303 0.0561; neighbours 1 Si at 1.62 Å, 1 Ge at 1.73 Å, 1 Na at 2.85 Å
O ×1 at 0.4852 0.2803 0.0590; neighbours 1 Si at 1.63 Å, 1 Ge at 1.73 Å
O ×1 at 0.1112 0.5267 0.1450; neighbours 1 S at 1.42 Å
O ×1 at 0.6152 0.8549 0.6033; neighbours 1 S at 1.45 Å, 1 Ge at 2.04 Å
O ×1 at 0.9950 0.6505 0.5793; neighbours 1 Si at 1.59 Å, 1 Ge at 1.84 Å
O ×1 at 0.8245 0.0244 0.5392; neighbours 1 Si at 1.59 Å, 1 Ge at 1.76 Å
O ×1 at 0.7286 0.8432 0.9066; neighbours 1 Si at 1.64 Å, 1 Nb at 1.91 Å
O ×1 at 0.4901 0.6956 0.9149; neighbours 1 S at 1.49 Å, 1 Nb at 2.01 Å
O ×1 at 0.8662 0.4754 0.9319; neighbours 1 Si at 1.64 Å, 1 Nb at 1.91 Å, 1 Na at 2.80 Å
O ×1 at 0.3591 0.2085 0.4196; neighbours 1 Si at 1.62 Å, 1 Nb at 1.89 Å
O ×1 at 0.9646 0.3890 0.4619; neighbours 1 S at 1.48 Å, 1 Nb at 2.02 Å
O ×1 at 0.1891 0.0226 0.4117; neighbours 1 Si at 1.62 Å, 1 Nb at 1.90 Å
O ×1 at 0.5618 0.2079 0.7533; neighbours 1 Si at 1.63 Å, 1 Ge at 1.74 Å, 1 Na at 2.38 Å
O ×1 at 0.5362 0.5857 0.6813; neighbours 1 S at 1.43 Å, 1 Na at 2.31 Å
O ×1 at 0.2213 0.4737 0.7958; neighbours 1 Si at 1.65 Å, 1 Ge at 1.76 Å, 1 Na at 2.56 Å
O ×1 at 0.7266 0.0649 0.2641; neighbours 1 Si at 1.60 Å, 1 Ge at 1.86 Å, 1 Na at 2.28 Å
O ×1 at 0.8489 0.7257 0.3215; neighbours 1 S at 1.46 Å, 1 Ge at 1.95 Å
O ×1 at 0.0809 0.8953 0.2560; neighbours 1 Si at 1.60 Å, 1 Ge at 1.80 Å, 1 Na at 2.31 Å
O ×1 at 0.4446 0.7797 0.2272; neighbours 1 Si at 1.62 Å, 1 Nb at 1.97 Å, 1 Na at 2.52 Å
O ×1 at 0.5549 0.4289 0.2209; neighbours 1 Si at 1.63 Å, 1 Nb at 1.93 Å, 1 Na at 2.47 Å
O ×1 at 0.7949 0.5242 0.2520; neighbours 1 S at 1.49 Å, 1 Nb at 2.01 Å, 1 Na at 2.61 Å
O ×1 at 0.2939 0.8817 0.7250; neighbours 1 S at 1.49 Å, 1 Nb at 2.01 Å
O ×1 at 0.1152 0.2700 0.7279; neighbours 1 Si at 1.64 Å, 1 Nb at 1.95 Å, 1 Na at 2.36 Å
O ×1 at 0.9257 0.0719 0.7528; neighbours 1 Si at 1.63 Å, 1 Nb at 1.99 Å, 1 Na at 2.39 Å
Volume 230.4 Å³ per formula unit, formation energy -43.61 eV per formula unit

GaAsO4
Space group P3_121 (No. 152), 18 atoms in the conventional cell
Cell: a = 4.967 Å, c = 11.369 Å
Ga ×3 at 0.4496 0.0000 0.3333; neighbours 4 O at 1.82 Å
As ×3 at 0.4476 0.0000 0.8333; neighbours 4 O at 1.67 Å
O ×6 at 0.2967 0.3964 0.1288; neighbours 1 As at 1.67 Å, 1 Ga at 1.83 Å
O ×6 at 0.3978 0.3199 0.3829; neighbours 1 As at 1.68 Å, 1 Ga at 1.82 Å
Volume 81.0 Å³ per formula unit, formation energy -10.92 eV per formula unit

HfSb2
Space group P4/nmm (No. 129), 6 atoms in the conventional cell, origin choice 2
Cell: a = 4.079 Å, c = 8.488 Å
Hf ×2 at 0.2500 0.2500 0.7355; neighbours 9 Sb at 2.99–3.06 Å, 4 Hf at 4.08 Å
Sb ×2 at 0.2500 0.2500 0.3832; neighbours 5 Hf at 2.99–3.06 Å
Sb ×2 at 0.2500 0.7500 0.0000; neighbours 4 Sb at 2.88 Å, 4 Hf at 3.03 Å
Volume 70.6 Å³ per formula unit, formation energy -1.50 eV per formula unit

BaAu2
Space group P6/mmm (No. 191), 3 atoms in the conventional cell
Cell: a = 4.791 Å, c = 4.125 Å
Ba ×1 at 0.0000 0.0000 0.0000; neighbours 12 Au at 3.45 Å, 8 Ba at 4.13–4.79 Å
Au ×2 at 0.6667 0.3333 0.5000; neighbours 3 Au at 2.77 Å, 6 Ba at 3.45 Å
Volume 82.0 Å³ per formula unit, formation energy -1.92 eV per formula unit

Na3Mg4Nb8P15S3O72
Space group P1 (No. 1), 105 atoms in the conventional cell
Cell: a = 8.595 Å, b = 8.609 Å, c = 22.106 Å, α = 89.87 °, β = 89.95 °, γ = 60.17 °
Na: neighbours 6 O at 2.28–2.81 Å
Mg: neighbours 6 O at 1.97–2.15 Å
Nb: neighbours 6 O at 1.89–2.07 Å
P: neighbours 4 O at 1.46–1.59 Å
S: neighbours 4 O at 1.43–1.51 Å
O: neighbours 0 to 1 P at 1.46–1.59 Å, 0 to 1 Nb at 1.89–2.07 Å, 0 to 1 Mg at 1.97–2.15 Å, 0 to 1 S at 1.43–1.51 Å, 0 to 1 Na at 2.28–2.81 Å
Volume 1418.9 Å³ per formula unit, formation energy -270.69 eV per formula unit

Sr2TiSi2O8
Space group P4bm (No. 100), 26 atoms in the conventional cell
Cell: a = 8.397 Å, c = 4.972 Å
Sr ×4 at 0.1719 0.6719 0.9959; neighbours 10 O at 2.60–3.30 Å
Ti ×2 at 0.5000 0.5000 0.5583; neighbours 5 O at 1.68–1.95 Å
Si ×4 at 0.3705 0.8705 0.5312; neighbours 4 O at 1.59–1.66 Å
O ×2 at 0.5000 0.0000 0.6546; neighbours 2 Si at 1.66 Å, 2 Sr at 2.66 Å
O ×4 at 0.3715 0.8715 0.2122; neighbours 1 Si at 1.59 Å, 3 Sr at 2.60–2.77 Å
O ×8 at 0.2063 0.9207 0.6763; neighbours 1 Si at 1.61 Å, 1 Ti at 1.95 Å, 2 Sr at 2.64–2.83 Å
O ×2 at 0.5000 0.5000 0.2195; neighbours 1 Ti at 1.68 Å, 4 Sr at 3.30 Å
Volume 175.3 Å³ per formula unit, formation energy -43.63 eV per formula unit

Mg14BiNbO16
Space group P1 (No. 1), 32 atoms in the conventional cell
Cell: a = 4.101 Å, b = 8.323 Å, c = 11.023 Å, α = 98.84 °, β = 90.54 °, γ = 90.35 °
Mg ×1 at 0.0064 0.0066 0.4992; neighbours 6 O at 2.03–2.58 Å
Mg ×1 at 0.0080 0.5069 0.4921; neighbours 6 O at 2.00–2.15 Å
Mg ×1 at 0.5017 0.8074 0.8899; neighbours 4 O at 1.99–2.13 Å
Mg ×1 at 0.4920 0.2032 0.1004; neighbours 5 O at 1.89–2.10 Å
Mg ×1 at 0.5063 0.7526 0.4905; neighbours 6 O at 2.00–2.38 Å
Mg ×1 at 0.5057 0.2566 0.4851; neighbours 6 O at 2.05–2.13 Å
Mg ×1 at 0.5011 0.9587 0.2960; neighbours 6 O at 1.98–2.56 Å
Mg ×1 at 0.5019 0.4782 0.2849; neighbours 6 O at 1.98–2.29 Å
Mg ×1 at 0.5109 0.0515 0.6810; neighbours 5 O at 2.00–2.15 Å
Mg ×1 at 0.5149 0.5329 0.6817; neighbours 5 O at 2.01–2.20 Å
Mg ×1 at 0.0028 0.7053 0.2952; neighbours 5 O at 1.98–2.23 Å
Mg ×1 at 0.9987 0.2299 0.2904; neighbours 6 O at 1.99–2.35 Å
Mg ×1 at 0.0097 0.7982 0.6957; neighbours 6 O at 2.05–2.19 Å
Mg ×1 at 0.0115 0.2966 0.6860; neighbours 5 O at 2.05–2.20 Å
Nb ×1 at 0.9928 0.9191 0.0709; neighbours 5 O at 1.91–2.09 Å
Bi ×1 at 0.8519 0.5531 0.0043; neighbours 1 O at 2.12 Å
O ×1 at 0.0010 0.9440 0.2626; neighbours 5 Mg at 2.07–2.58 Å, 1 Nb at 2.09 Å
O ×1 at 0.0038 0.4714 0.3084; neighbours 5 Mg at 1.98–2.07 Å
O ×1 at 0.0109 0.0485 0.6859; neighbours 5 Mg at 2.03–2.10 Å
O ×1 at 0.0153 0.5436 0.6836; neighbours 5 Mg at 2.05–2.10 Å
O ×1 at 0.5021 0.7233 0.3068; neighbours 5 Mg at 1.98–2.06 Å
O ×1 at 0.4985 0.2070 0.2900; neighbours 6 Mg at 2.06–2.27 Å
O ×1 at 0.5104 0.8008 0.7086; neighbours 6 Mg at 1.99–2.38 Å
O ×1 at 0.5112 0.2913 0.6810; neighbours 5 Mg at 2.00–2.13 Å
O ×1 at 0.4907 0.9504 0.0630; neighbours 2 Nb at 2.06–2.08 Å, 3 Mg at 2.08–2.56 Å
O ×1 at 0.5128 0.4308 0.1034; neighbours 2 Mg at 1.89–1.98 Å, 1 Bi at 2.12 Å
O ×1 at 0.5061 0.0039 0.4880; neighbours 6 Mg at 2.05–2.11 Å
O ×1 at 0.5082 0.5072 0.4950; neighbours 6 Mg at 2.04–2.29 Å
O ×1 at 0.0130 0.8557 0.8967; neighbours 1 Nb at 1.91 Å, 3 Mg at 2.05–2.19 Å
O ×1 at 0.9882 0.1551 0.1004; neighbours 1 Nb at 1.94 Å, 3 Mg at 2.08–2.10 Å
O ×1 at 0.0064 0.7626 0.4991; neighbours 6 Mg at 2.03–2.23 Å
O ×1 at 0.0056 0.2476 0.4843; neighbours 6 Mg at 2.04–2.20 Å
Volume 371.7 Å³ per formula unit, formation energy -87.78 eV per formula unit

Ba2MgYBiO6
Space group P1 (No. 1), 11 atoms in the conventional cell
Cell: a = 5.954 Å, b = 6.061 Å, c = 6.792 Å, α = 66.03 °, β = 66.12 °, γ = 61.20 °
Ba ×1 at 0.6808 0.7880 0.7407; neighbours 8 O at 2.70–3.24 Å
Ba ×1 at 0.2814 0.3544 0.1211; neighbours 7 O at 2.52–3.46 Å
Y ×1 at 0.4826 0.5054 0.5005; neighbours 6 O at 2.17–2.41 Å
Mg ×1 at 0.0354 0.1104 0.6330; neighbours 4 O at 1.93–2.04 Å
Bi ×1 at 0.9644 0.9874 0.1422; neighbours 3 O at 2.05–2.10 Å
O ×1 at 0.7854 0.7256 0.3367; neighbours 1 Bi at 2.05 Å, 1 Y at 2.40 Å, 2 Ba at 2.70–2.95 Å
O ×1 at 0.6756 0.2968 0.7847; neighbours 1 Mg at 1.94 Å, 1 Y at 2.25 Å, 3 Ba at 2.52–3.20 Å
O ×1 at 0.3518 0.7354 0.1666; neighbours 1 Bi at 2.10 Å, 1 Y at 2.35 Å, 3 Ba at 2.69–3.46 Å
O ×1 at 0.8948 0.1639 0.3816; neighbours 1 Mg at 2.04 Å, 1 Bi at 2.10 Å, 1 Y at 2.41 Å, 2 Ba at 2.71–2.92 Å
O ×1 at 0.3137 0.2322 0.5533; neighbours 1 Mg at 1.93 Å, 1 Y at 2.17 Å, 2 Ba at 2.73–2.78 Å
O ×1 at 0.1643 0.7307 0.7464; neighbours 1 Mg at 1.95 Å, 1 Y at 2.25 Å, 3 Ba at 2.71–3.24 Å
Volume 189.5 Å³ per formula unit, formation energy -30.04 eV per formula unit